Relaxed crystal structures (calculated, from a machine-learned potential, ±0.05 eV/atom)

CoPO4
Space group P6_5 (No. 170), 144 atoms in the conventional cell
Cell: a = 10.296 Å, c = 23.928 Å
Co ×6 at 0.1440 0.8330 0.3217
Co ×6 at 0.3358 0.1789 0.4865
Co ×6 at 0.3388 0.1862 0.7907
Co ×6 at 0.3491 0.6883 0.5074
P ×6 at 0.1300 0.8203 0.1935
P ×6 at 0.1638 0.8494 0.5242
P ×6 at 0.3467 0.2056 0.6613
P ×6 at 0.3371 0.6873 0.3122
O ×6 at 0.0305 0.8370 0.4912
O ×6 at 0.0022 0.8212 0.1610
O ×6 at 0.0388 0.8081 0.8264
O ×6 at 0.2655 0.2807 0.3660
O ×6 at 0.3025 0.2906 0.6200
O ×6 at 0.0765 0.7515 0.2516
O ×6 at 0.2775 0.2590 0.0343
O ×6 at 0.1095 0.7748 0.5815
O ×6 at 0.3539 0.2664 0.7206
O ×6 at 0.1789 0.7251 0.1597
O ×6 at 0.2316 0.7704 0.4908
O ×6 at 0.5320 0.3209 0.4967
O ×6 at 0.2306 0.7302 0.8099
O ×6 at 0.4986 0.3031 0.1701
O ×6 at 0.5106 0.2848 0.8339
O ×6 at 0.6446 0.3493 0.0822
Volume 91.5 Å³ per formula unit, formation energy -1.872 eV/atom

---

BaPr2In2O7
Space group P4_2/mnm (No. 136), 48 atoms in the conventional cell
Cell: a = 5.877 Å, c = 20.423 Å
Ba ×4 at 0.7400 0.2600 0.5000
Pr ×8 at 0.7226 0.2774 0.3147
In ×8 at 0.7410 0.2590 0.1025
O ×4 at 0.7967 0.7967 0.5000
O ×8 at 0.8187 0.1813 0.2116
O ×8 at 0.5000 0.0000 0.3845
O ×4 at 0.0000 0.0000 0.3642
O ×4 at 0.0000 0.0000 0.0925
Volume 176.3 Å³ per formula unit, formation energy -2.879 eV/atom
Same arrangement of atoms: BaEu2Sc2O7, BaLa2In2O7, BaPr2Sc2O7, SrTb2Fe2O7

---

Zr3V3C
Space group Fd-3m (No. 227), 112 atoms in the conventional cell, origin choice 2
Cell: a = 12.239 Å
Zr ×48 at 0.8750 0.0648 0.3750
V ×16 at 0.0000 0.0000 0.0000
V ×32 at 0.2024 0.2024 0.2024
C ×16 at 0.5000 0.0000 0.0000
Volume 114.6 Å³ per formula unit, formation energy -0.246 eV/atom
Same arrangement of atoms: W3Mn3C, W3Fe3C, Zr3Fe3C, Mo3Mn3C

---

Ce2BiN
Space group P4/nmm (No. 129), 8 atoms in the conventional cell, origin choice 2
Cell: a = 4.716 Å, c = 9.281 Å
Ce ×2 at 0.2500 0.7500 0.0000
Ce ×2 at 0.2500 0.2500 0.6700
Bi ×2 at 0.2500 0.2500 0.3007
N ×2 at 0.2500 0.2500 0.9123
Volume 103.2 Å³ per formula unit, formation energy -1.405 eV/atom
Same arrangement of atoms: Pr2BiN, Nd2BiN, La2BiN

---

YBO3
Space group Pnma (No. 62), 20 atoms in the conventional cell
Cell: a = 6.429 Å, b = 8.360 Å, c = 4.414 Å
Y ×4 at 0.5000 0.0000 0.5000
B ×4 at 0.8680 0.2500 0.4701
O ×8 at 0.8195 0.1054 0.6036
O ×4 at 0.5311 0.7500 0.6975
Volume 59.3 Å³ per formula unit, formation energy -3.461 eV/atom

---

Cd2SiP4O14
Space group C2/c (No. 15), 84 atoms in the conventional cell
Cell: a = 17.972 Å, b = 5.442 Å, c = 12.799 Å, β = 105.87 °
Cd ×8 at 0.2702 0.4217 0.8709
Si ×4 at 0.5000 0.0685 0.7500
P ×8 at 0.1255 0.7144 0.9378
P ×8 at 0.1227 0.4270 0.6537
O ×8 at 0.0507 0.7516 0.8412
O ×8 at 0.0529 0.3822 0.7022
O ×8 at 0.1658 0.4859 0.9190
O ×8 at 0.0852 0.3404 0.5331
O ×8 at 0.1408 0.6944 0.6601
O ×8 at 0.1696 0.9471 0.9621
O ×8 at 0.1898 0.2613 0.7062
Volume 301.0 Å³ per formula unit, formation energy -2.393 eV/atom


CoP4O12 polymorphs (±3 kcal/mol)

1) C2/c, 210.8 Å³ per formula unit, relative energy 8.0 kcal/mol; a = 11.581 Å, b = 8.700 Å, c = 9.332 Å, β = 116.3 °
   Co: 6 O at 1.96–2.02 Å
   P: 4 O at 1.47–1.60 Å
   O: 1 to 2 P at 1.47–1.60 Å, 0 to 1 Co at 1.96–2.02 Å

2) Pbcn, 212.1 Å³ per formula unit, relative energy 0.0 kcal/mol; a = 12.417 Å, b = 8.166 Å, c = 8.369 Å
   Co: 6 O at 1.82–1.87 Å
   P: 4 O at 1.45–1.62 Å
   O: 1 to 2 P at 1.45–1.62 Å, 0 to 1 Co at 1.82–1.87 Å

3) P-1, 243.4 Å³ per formula unit, relative energy 6.3 kcal/mol; a = 4.979 Å, b = 9.855 Å, c = 10.434 Å, α = 73.2 °, β = 85.7 °, γ = 83.8 °
   Co: 6 O at 1.94–2.01 Å
   P: 4 O at 1.45–1.64 Å
   O: 1 to 2 P at 1.45–1.64 Å, 0 to 1 Co at 1.94–2.01 Å